Relaxed crystal structures (calculated, machine-learned potential, ±0.07 eV per atom)

AcAg2Tl
Space group Fm-3m (No. 225), 16 atoms in the conventional cell
Cell: a = 7.323 Å
Ac ×4 at 0.0000 0.0000 0.0000; neighbours 8 Ag at 3.17 Å, 6 Tl at 3.66 Å, 12 Ac at 5.18 Å
Tl ×4 at 0.5000 0.5000 0.5000; neighbours 8 Ag at 3.17 Å, 6 Ac at 3.66 Å
Ag ×8 at 0.2500 0.2500 0.7500; neighbours 4 Tl at 3.17 Å, 4 Ac at 3.17 Å
Volume 98.2 Å³ per formula unit, formation energy -1.02 eV per formula unit
Same arrangement of atoms: CeAu2Cd

YbAcAg2
Space group Fm-3m (No. 225), 16 atoms in the conventional cell
Cell: a = 7.586 Å
Ac ×4 at 0.5000 0.0000 0.5000; neighbours 8 Ag at 3.28 Å, 6 Yb at 3.79 Å, 12 Ac at 5.36 Å
Yb ×4 at 0.0000 0.0000 0.5000; neighbours 8 Ag at 3.28 Å, 6 Ac at 3.79 Å
Ag ×8 at 0.2500 0.7500 0.7500; neighbours 4 Yb at 3.28 Å, 4 Ac at 3.28 Å
Volume 109.1 Å³ per formula unit, formation energy -1.03 eV per formula unit
Same arrangement of atoms: MgCeZn2, Li2GdTl, PmCu2Cd